Relaxed crystal structures (computed, machine-learned potential, ±0.05 eV/atom)

Ta2VIr
Space group P4/mmm (No. 123), 4 atoms in the conventional cell
Cell: a = 4.408 Å, c = 3.236 Å
Ta ×2 at 0.5000 0.0000 0.0000
V ×1 at 0.0000 0.0000 0.5000
Ir ×1 at 0.5000 0.5000 0.5000
Volume 62.9 Å³ per formula unit, formation energy -0.386 eV/atom
Same arrangement of atoms: ScMnAu2, TiCrMo2, Ta2VRh, CrW2Re

Ta2VIr
Space group Fm-3m (No. 225), 16 atoms in the conventional cell
Cell: a = 6.300 Å
Ta ×8 at 0.2500 0.7500 0.2500
V ×4 at 0.0000 0.5000 0.0000
Ir ×4 at 0.0000 0.0000 0.0000
Volume 62.5 Å³ per formula unit, formation energy -0.404 eV/atom
Same arrangement of atoms: LiCu2Al, Ti2TcRu, RuPtAl2, Ho2IrAu

Tb5Ir3
Space group P4/ncc (No. 130), 32 atoms in the conventional cell, origin choice 2
Cell: a = 10.881 Å, c = 6.264 Å
Tb ×16 at 0.3378 0.0408 0.8744
Tb ×4 at 0.2500 0.7500 0.0000
Ir ×8 at 0.4040 0.5960 0.7500
Ir ×4 at 0.2500 0.2500 0.6176
Volume 185.4 Å³ per formula unit, formation energy -0.726 eV/atom
Same arrangement of atoms: Tm5Ir3, Er5Ir3, Sm5Ir3, Dy5Ir3

Tb3Ir2
Space group I4/mcm (No. 140), 140 atoms in the conventional cell
Cell: a = 11.181 Å, c = 24.979 Å
Tb ×32 at 0.5720 0.7066 0.4273
Tb ×32 at 0.7125 0.5785 0.3053
Tb ×8 at 0.3463 0.8463 0.5000
Tb ×8 at 0.0000 0.5000 0.3871
Tb ×4 at 0.0000 0.5000 0.2500
Ir ×16 at 0.3179 0.8179 0.3935
Ir ×16 at 0.1556 0.6556 0.3129
Ir ×8 at 0.0940 0.5940 0.5000
Ir ×8 at 0.5000 0.5000 0.3657
Ir ×4 at 0.5000 0.5000 0.5000
Ir ×4 at 0.5000 0.5000 0.2500
Volume 111.5 Å³ per formula unit, formation energy -0.721 eV/atom
Same arrangement of atoms: Dy3Ir2, Ho3Ir2

TbIr2
Space group Fd-3m (No. 227), 24 atoms in the conventional cell, origin choice 2
Cell: a = 7.516 Å
Tb ×8 at 0.6250 0.6250 0.6250
Ir ×16 at 0.7500 0.0000 0.7500
Volume 53.1 Å³ per formula unit, formation energy -0.780 eV/atom
Same arrangement of atoms: NpRu2, ZrTi2, DyNi2, PuRu2

TbYIr2
Space group Fm-3m (No. 225), 16 atoms in the conventional cell
Cell: a = 6.811 Å
Tb ×4 at 0.5000 0.5000 0.5000
Y ×4 at 0.5000 0.5000 0.0000
Ir ×8 at 0.7500 0.7500 0.2500
Volume 79.0 Å³ per formula unit, formation energy -0.741 eV/atom
Same arrangement of atoms: PmCu2Al, HoRh2Sn

---

Relaxed crystal structure (±0.05 eV per atom)

Tb2IrZn
Space group Fm-3m (No. 225), 16 atoms in the conventional cell
Cell: a = 6.938 Å
Tb ×8 at 0.7500 0.2500 0.2500; neighbours 4 Ir at 3.00 Å, 4 Zn at 3.00 Å, 6 Tb at 3.47 Å
Zn ×4 at 0.5000 0.0000 0.0000; neighbours 8 Tb at 3.00 Å
Ir ×4 at 0.0000 0.0000 0.0000; neighbours 8 Tb at 3.00 Å
Volume 83.5 Å³ per formula unit, formation energy -2.30 eV per formula unit
Same arrangement of atoms: Er2AgIn, Gd2AgTl, LiSm2Al, LiGd2In